Relaxed crystal structures (calculated, machine-learned potential, ±3 kJ/mol per atom)

MgFe4O4F4
Space group P1 (No. 1), 13 atoms in the conventional cell
Cell: a = 4.988 Å, b = 5.119 Å, c = 6.416 Å, α = 89.78 °, β = 88.87 °, γ = 79.38 °
Mg ×1 at 0.1568 0.5491 0.8797; neighbours 3 F at 1.88–1.92 Å, 1 O at 1.94 Å
Fe ×1 at 0.4898 0.8004 0.6077; neighbours 3 O at 1.86–1.91 Å, 3 F at 2.09–2.31 Å
Fe ×1 at 0.9718 0.8560 0.3200; neighbours 3 O at 1.84–1.97 Å, 2 F at 2.12 Å
Fe ×1 at 0.8872 0.1079 0.8375; neighbours 3 O at 1.90–1.96 Å, 1 F at 2.10 Å
Fe ×1 at 0.5118 0.2491 0.3367; neighbours 3 O at 1.98–2.16 Å, 3 F at 2.13–2.17 Å
O ×1 at 0.2493 0.8974 0.8310; neighbours 2 Fe at 1.86–1.92 Å, 1 Mg at 1.94 Å
O ×1 at 0.2881 0.9708 0.3835; neighbours 3 Fe at 1.84–1.98 Å
O ×1 at 0.7615 0.0148 0.5653; neighbours 4 Fe at 1.91–2.16 Å
O ×1 at 0.7825 0.0707 0.1202; neighbours 3 Fe at 1.84–2.02 Å
F ×1 at 0.7872 0.5232 0.8184; neighbours 1 Mg at 1.92 Å, 2 Fe at 2.10–2.31 Å
F ×1 at 0.7318 0.5632 0.3844; neighbours 3 Fe at 2.10–2.13 Å
F ×1 at 0.3201 0.4573 0.6107; neighbours 1 Mg at 1.92 Å, 2 Fe at 2.09–2.17 Å
F ×1 at 0.2010 0.5151 0.1695; neighbours 1 Mg at 1.88 Å, 2 Fe at 2.13–2.16 Å
Volume 161.0 Å³ per formula unit, formation energy -2622 kJ/mol

---

MgFe4O4F4
Space group P1 (No. 1), 13 atoms in the conventional cell
Cell: a = 3.224 Å, b = 5.635 Å, c = 8.966 Å, α = 95.97 °, β = 100.17 °, γ = 90.42 °
Mg ×1 at 0.6500 0.3778 0.9867; neighbours 5 F at 2.02–2.08 Å, 1 O at 2.06 Å
Fe ×1 at 0.1549 0.8742 0.9967; neighbours 2 O at 2.02–2.07 Å, 4 F at 2.13–2.25 Å
Fe ×1 at 0.4601 0.9766 0.6074; neighbours 4 O at 1.86–1.97 Å, 1 F at 2.42 Å
Fe ×1 at 0.9663 0.4767 0.6164; neighbours 3 O at 1.88–1.91 Å, 2 F at 2.02–2.24 Å
Fe ×1 at 0.8112 0.7722 0.3056; neighbours 3 O at 1.87 Å, 1 F at 1.91 Å
O ×1 at 0.9759 0.8178 0.6437; neighbours 3 Fe at 1.89–1.91 Å
O ×1 at 0.7093 0.7223 0.0921; neighbours 3 Fe at 1.88–2.07 Å, 1 Mg at 2.06 Å
O ×1 at 0.3515 0.9017 0.3844; neighbours 3 Fe at 1.87–1.97 Å
O ×1 at 0.4723 0.3088 0.6326; neighbours 3 Fe at 1.86–1.88 Å
F ×1 at 0.0964 0.5044 0.8715; neighbours 2 Mg at 2.07 Å, 2 Fe at 2.24 Å
F ×1 at 0.1963 0.2425 0.0860; neighbours 2 Mg at 2.02 Å, 1 Fe at 2.14 Å
F ×1 at 0.5898 0.0390 0.8828; neighbours 1 Mg at 2.03 Å, 3 Fe at 2.13–2.42 Å
F ×1 at 0.8506 0.4722 0.3869; neighbours 2 Fe at 1.91–2.02 Å
Volume 159.4 Å³ per formula unit, formation energy -2778 kJ/mol